## Crystal structure (calculated, from a machine-learned potential, ±3 kJ/mol per atom)

K4MgNb4Si8O28
Space group Cm (No. 8), 90 atoms in the conventional cell
Cell: a = 12.505 Å, b = 12.459 Å, c = 8.000 Å, β = 90.06 °
K ×4 at 0.0245 0.1891 0.0012; neighbours 11 O at 2.75–3.23 Å
K ×2 at 0.1245 0.5000 0.9977; neighbours 12 O at 2.55–3.40 Å
K ×2 at 0.3154 0.0000 0.0050; neighbours 12 O at 2.78–3.30 Å
Mg ×2 at 0.3340 0.5000 0.0157; neighbours 4 O at 2.02 Å
Nb ×4 at 0.2507 0.2514 0.2594; neighbours 6 O at 1.83–2.12 Å
Nb ×4 at 0.2532 0.2540 0.7694; neighbours 6 O at 1.91–2.25 Å
Si ×2 at 0.1282 0.0000 0.3100; neighbours 4 O at 1.58–1.65 Å
Si ×2 at 0.3869 0.5000 0.7125; neighbours 4 O at 1.59–1.62 Å
Si ×4 at 0.9971 0.3763 0.6967; neighbours 4 O at 1.59–1.65 Å
Si ×4 at 0.4959 0.1239 0.3009; neighbours 4 O at 1.59–1.65 Å
Si ×2 at 0.3826 0.5000 0.3174; neighbours 4 O at 1.58–1.64 Å
Si ×2 at 0.1325 0.0000 0.7050; neighbours 4 O at 1.59–1.65 Å
O ×4 at 0.1075 0.3288 0.2343; neighbours 1 Si at 1.61 Å, 1 Nb at 2.04 Å, 2 K at 2.75–2.86 Å
O ×4 at 0.3320 0.5974 0.8139; neighbours 1 Si at 1.61 Å, 1 Mg at 2.02 Å, 1 Nb at 2.13 Å, 2 K at 3.06–3.22 Å
O ×4 at 0.1839 0.8937 0.2401; neighbours 1 Si at 1.60 Å, 1 Nb at 2.00 Å, 2 K at 2.83–2.95 Å
O ×4 at 0.3998 0.1924 0.7712; neighbours 1 Si at 1.60 Å, 1 Nb at 1.99 Å, 2 K at 2.83–3.22 Å
O ×4 at 0.1876 0.1061 0.7729; neighbours 1 Si at 1.59 Å, 1 Nb at 2.02 Å, 2 K at 2.78–2.93 Å
O ×4 at 0.4912 0.1188 0.4989; neighbours 2 Si at 1.59 Å
O ×4 at 0.6106 0.1681 0.7617; neighbours 1 Si at 1.61 Å, 1 Nb at 2.03 Å, 2 K at 2.83 Å
O ×2 at 0.1171 0.0000 0.5072; neighbours 2 Si at 1.58 Å
O ×2 at 0.0037 0.0000 0.2406; neighbours 2 Si at 1.64–1.65 Å, 2 K at 3.05 Å
O ×2 at 0.0093 0.0000 0.7792; neighbours 2 Si at 1.62–1.65 Å, 2 K at 2.96 Å
O ×2 at 0.4851 0.0000 0.2301; neighbours 2 Si at 1.65 Å, 2 K at 2.55–2.78 Å
O ×2 at 0.3749 0.5000 0.5149; neighbours 2 Si at 1.58 Å
O ×4 at 0.3265 0.5982 0.2184; neighbours 1 Si at 1.62 Å, 1 Mg at 2.03 Å, 1 Nb at 2.12 Å, 2 K at 3.23–3.31 Å
O ×2 at 0.4835 0.0000 0.7679; neighbours 2 Si at 1.65 Å, 2 K at 2.55–2.83 Å
O ×4 at 0.2547 0.2591 0.4882; neighbours 2 Nb at 1.83–2.25 Å
O ×4 at 0.2424 0.2542 0.0075; neighbours 2 Nb at 1.91–2.02 Å, 3 K at 2.84–3.40 Å
O ×4 at 0.8965 0.3109 0.2250; neighbours 1 Si at 1.60 Å, 1 Nb at 2.00 Å, 2 K at 2.84–3.11 Å
Volume 623.2 Å³ per formula unit, formation energy -12515 kJ/mol


## Crystal structure (±0.03 eV/atom)

### MgNi4PrO12
Space group Pm (No. 6), 18 atoms in the conventional cell
Cell: a = 4.912 Å, b = 7.064 Å, c = 5.155 Å, β = 91.34 °
Pr ×1 at 0.0076 0.5000 0.9352; neighbours 10 O at 2.09–3.08 Å
Mg ×1 at 0.5401 0.0000 0.5871; neighbours 8 O at 2.01–2.57 Å
Ni ×2 at 0.0010 0.2404 0.4892; neighbours 6 O at 1.84–1.94 Å
Ni ×2 at 0.4954 0.7621 0.0045; neighbours 6 O at 1.83–1.93 Å
O ×2 at 0.8143 0.1923 0.8040; neighbours 2 Ni at 1.91 Å, 1 Mg at 2.20 Å, 1 Pr at 2.46 Å
O ×2 at 0.1919 0.2990 0.1975; neighbours 2 Ni at 1.84–1.86 Å, 1 Pr at 2.15 Å
O ×2 at 0.3069 0.3157 0.6956; neighbours 2 Ni at 1.90 Å, 1 Pr at 2.34 Å, 1 Mg at 2.57 Å
O ×2 at 0.6861 0.1658 0.3046; neighbours 2 Ni at 1.86 Å, 1 Mg at 2.01 Å
O ×1 at 0.1429 0.0000 0.4778; neighbours 2 Ni at 1.84 Å, 1 Mg at 2.02 Å
O ×1 at 0.8732 0.5000 0.5151; neighbours 2 Ni at 1.94 Å, 2 Pr at 2.25–3.08 Å
O ×1 at 0.3664 0.0000 0.9356; neighbours 2 Ni at 1.83 Å, 1 Mg at 2.01 Å
O ×1 at 0.5978 0.5000 0.0389; neighbours 2 Ni at 1.93 Å, 2 Pr at 2.09–2.94 Å
Volume 178.8 Å³ per formula unit, formation energy −1.063 eV/atom